## Polymorphs of Sr2Bi2O5 (computed, from a machine-learned potential, ±1.4 kcal/mol)

1) P2_1/m, 166.9 Å³ per formula unit, relative energy 0.0 kcal/mol
   Sr: 6 O at 2.50–2.56 Å
   Sr: 7 O at 2.55–2.71 Å
   Bi: 3 O at 2.04–2.11 Å
   Bi: 3 O at 2.03–2.12 Å
   O: 2 Bi at 2.11 Å, 1 Sr at 2.71 Å
   O: 1 Bi at 2.04 Å, 3 Sr at 2.50–2.56 Å
   O: 1 Bi at 2.03 Å, 3 Sr at 2.50–2.63 Å
2) Pnma, 166.8 Å³ per formula unit, relative energy 0.0 kcal/mol
   Sr: 7 O at 2.55–2.71 Å
   Sr: 6 O at 2.50–2.56 Å
   Bi: 3 O at 2.03–2.12 Å
   Bi: 3 O at 2.03–2.11 Å
   O: 1 Bi at 2.03 Å, 3 Sr at 2.50–2.56 Å
   O: 1 Bi at 2.03 Å, 3 Sr at 2.50–2.63 Å
   O: 2 Bi at 2.11 Å, 1 Sr at 2.71 Å
3) Amm2, 170.9 Å³ per formula unit, relative energy 36.0 kcal/mol
   Sr: 7 O at 2.54–2.69 Å
   Sr: 6 O at 2.54 Å
   Bi: 4 O at 2.03–2.14 Å
   Bi: 2 O at 2.04 Å
   O: 1 Bi at 2.03 Å, 3 Sr at 2.54–2.67 Å
   O: 1 Bi at 2.04 Å, 3 Sr at 2.54 Å
   O: 2 Bi at 2.14 Å, 1 Sr at 2.69 Å


## Sr2MBiO6 (Fm-3m), M = La, Pr, Nd, Eu and Tb (±0.03 eV per atom)

Sr2LaBiO6: a 8.701 Å; M–O distance 2.30 Å; formation energy −24.75 eV per formula unit. Sr2PrBiO6: a 8.623 Å; M–O distance 2.26 Å; formation energy −25.13 eV per formula unit. Sr2NdBiO6: a 8.596 Å; M–O distance 2.25 Å; formation energy −25.29 eV per formula unit. Sr2EuBiO6: a 8.525 Å; M–O distance 2.21 Å; formation energy −24.72 eV per formula unit. Sr2TbBiO6: a 8.482 Å; M–O distance 2.19 Å; formation energy −26.00 eV per formula unit.


## Sr2GBiO6 (Fm-3m), G = Sc, Y and La (±0.03 eV/atom)

| compound | a (Å) | G–O distance (Å) | energy of formation (eV/atom) |
| --- | --- | --- | --- |
| Sr2ScBiO6 | 8.190 | 2.05 | -2.701 |
| Sr2YBiO6 | 8.435 | 2.17 | -2.643 |
| Sr2LaBiO6 | 8.701 | 2.30 | -2.475 |


## Polymorphs of Sr10Cu5Bi10O29 (±7 meV/atom)

a) P1, 879.2 Å³ per formula unit, energy above the lowest 3 meV/atom; a = 5.383 Å, b = 13.685 Å, c = 24.655 Å, α = 82.3 °, β = 83.7 °, γ = 78.7 °
   Sr: 7 to 9 O at 2.44–3.25 Å
   Cu: 4 O at 1.88–1.92 Å
   Bi: 1 to 4 O at 2.00–2.86 Å
   O: 0 to 3 Bi at 2.00–2.86 Å, 1 to 4 Sr at 2.44–3.25 Å, 0 to 2 Cu at 1.88–1.92 Å
b) C2, 879.3 Å³ per formula unit, energy above the lowest 3 meV/atom; a = 26.832 Å, b = 5.383 Å, c = 26.553 Å, β = 113.5 °
   Sr: 7 to 9 O at 2.44–3.25 Å
   Cu: 4 O at 1.88–1.92 Å
   Bi: 1 to 4 O at 2.00–2.85 Å
   O: 0 to 3 Bi at 2.00–2.85 Å, 1 to 4 Sr at 2.44–3.25 Å, 0 to 2 Cu at 1.88–1.92 Å
c) P1, 877.7 Å³ per formula unit, energy above the lowest 0 meV/atom; a = 5.388 Å, b = 13.608 Å, c = 24.680 Å, α = 82.6 °, β = 83.9 °, γ = 79.1 °
   Sr: 7 to 9 O at 2.45–3.34 Å
   Cu: 4 to 5 O at 1.88–2.47 Å
   Bi: 1 to 4 O at 2.01–2.87 Å
   O: 0 to 4 Bi at 2.01–2.87 Å, 1 to 4 Sr at 2.45–3.34 Å, 0 to 2 Cu at 1.88–2.47 Å


## Crystal structures (±3 kJ/mol per atom)

### Sr5Bi3O12
Space group P-1 (No. 2), 20 atoms in the conventional cell
Cell: a = 5.912 Å, b = 6.080 Å, c = 8.421 Å, α = 89.68 °, β = 89.81 °, γ = 89.98 °
Sr ×1 at 0.0000 0.0000 0.0000; neighbours 6 O at 2.37–2.39 Å
Sr ×2 at 0.9851 0.4485 0.2438; neighbours 8 O at 2.46–3.14 Å
Sr ×2 at 0.5111 0.9509 0.2454; neighbours 8 O at 2.47–3.06 Å
Bi ×1 at 0.5000 0.5000 0.5000; neighbours 6 O at 2.20–2.23 Å
Bi ×1 at 0.5000 0.5000 0.0000; neighbours 6 O at 2.04–2.21 Å
Bi ×1 at 0.0000 0.0000 0.5000; neighbours 6 O at 2.02–2.18 Å
O ×2 at 0.8970 0.9588 0.7276; neighbours 1 Bi at 2.02 Å, 3 Sr at 2.39–2.58 Å
O ×2 at 0.7925 0.7166 0.4398; neighbours 2 Bi at 2.18–2.23 Å, 3 Sr at 2.59–3.14 Å
O ×2 at 0.7866 0.6752 0.0458; neighbours 1 Bi at 2.04 Å, 4 Sr at 2.37–2.89 Å
O ×2 at 0.7128 0.2094 0.4464; neighbours 2 Bi at 2.17–2.22 Å, 3 Sr at 2.61–3.06 Å
O ×2 at 0.6702 0.2148 0.0504; neighbours 1 Bi at 2.05 Å, 4 Sr at 2.38–2.90 Å
O ×2 at 0.6016 0.4609 0.7492; neighbours 2 Bi at 2.20 Å, 2 Sr at 2.51–2.59 Å
Volume 302.7 Å³ per formula unit, formation energy -4181 kJ/mol

---

### TaP2S2Cl5
Space group P2_1/c (No. 14), 80 atoms in the conventional cell
Cell: a = 6.132 Å, b = 12.777 Å, c = 26.699 Å, β = 99.79 °
Ta ×4 at 0.2620 0.2968 0.0230; neighbours 5 Cl at 2.26–2.35 Å, 1 P at 2.72 Å
Ta ×4 at 0.4844 0.1175 0.2971; neighbours 5 Cl at 2.26–2.34 Å, 1 P at 2.71 Å
P ×4 at 0.0323 0.5804 0.6163; neighbours 3 S at 2.13 Å
P ×4 at 0.5433 0.9246 0.8601; neighbours 1 S at 2.07 Å, 2 P at 2.24 Å
P ×4 at 0.1710 0.1648 0.0966; neighbours 2 S at 2.09–2.11 Å, 1 P at 2.24 Å, 1 Ta at 2.72 Å
P ×4 at 0.7460 0.5947 0.2983; neighbours 2 S at 2.08–2.12 Å, 1 P at 2.24 Å, 1 Ta at 2.71 Å
S ×4 at 0.0319 0.5294 0.6922; neighbours 2 P at 2.08–2.13 Å
S ×4 at 0.8929 0.7307 0.3347; neighbours 2 P at 2.11 Å
S ×4 at 0.6207 0.0762 0.8840; neighbours 2 P at 2.07–2.13 Å
S ×4 at 0.9339 0.0517 0.0694; neighbours 2 P at 2.09–2.13 Å
Cl ×4 at 0.2384 0.2542 0.2999; neighbours 1 Ta at 2.32 Å
Cl ×4 at 0.9118 0.2451 0.9834; neighbours 1 Ta at 2.32 Å
Cl ×4 at 0.2247 0.4906 0.8239; neighbours 1 Ta at 2.31 Å
Cl ×4 at 0.9032 0.5799 0.9329; neighbours 1 Ta at 2.30 Å
Cl ×4 at 0.6418 0.5308 0.7683; neighbours 1 Ta at 2.32 Å
Cl ×4 at 0.3952 0.3659 0.5008; neighbours 1 Ta at 2.35 Å
Cl ×4 at 0.6423 0.6058 0.0405; neighbours 1 Ta at 2.26 Å
Cl ×4 at 0.2767 0.6448 0.1297; neighbours 1 Ta at 2.26 Å
Cl ×4 at 0.4171 0.8149 0.4175; neighbours 1 Ta at 2.32 Å
Cl ×4 at 0.6765 0.2772 0.7477; neighbours 1 Ta at 2.34 Å
Volume 257.7 Å³ per formula unit, formation energy -949 kJ/mol

---

### CsFeF4
Space group P4/nmm (No. 129), 24 atoms in the conventional cell, origin choice 2
Cell: a = 7.757 Å, c = 6.457 Å
Cs ×2 at 0.7500 0.2500 0.5000; neighbours 12 F at 3.09–3.50 Å
Cs ×2 at 0.7500 0.7500 0.4453; neighbours 12 F at 2.98–3.24 Å
Fe ×4 at 0.5000 0.5000 0.0000; neighbours 6 F at 1.86–1.96 Å
F ×8 at 0.9702 0.9702 0.7158; neighbours 1 Fe at 1.86 Å, 4 Cs at 2.98–3.24 Å
F ×8 at 0.9972 0.2500 0.9526; neighbours 2 Fe at 1.96 Å, 2 Cs at 3.23–3.50 Å
Volume 97.1 Å³ per formula unit, formation energy -1632 kJ/mol

---

### Li7V4C10O30
Space group P2_1 (No. 4), 102 atoms in the conventional cell
Cell: a = 10.450 Å, b = 7.058 Å, c = 16.398 Å, β = 91.31 °
Li ×2 at 0.6762 0.5973 0.9781; neighbours 4 O at 1.97–2.06 Å
Li ×2 at 0.9964 0.6039 0.9455; neighbours 5 O at 2.01–2.17 Å
Li ×2 at 0.3020 0.3634 0.2320; neighbours 3 O at 1.89–1.95 Å
Li ×2 at 0.3552 0.8301 0.2976; neighbours 4 O at 1.94–2.15 Å
Li ×2 at 0.9381 0.2792 0.2283; neighbours 4 O at 1.85–2.05 Å
Li ×2 at 0.6765 0.8258 0.2698; neighbours 4 O at 1.96–2.15 Å
Li ×2 at 0.5725 0.8475 0.4287; neighbours 4 O at 1.83–2.30 Å
V ×2 at 0.1794 0.7625 0.1029; neighbours 6 O at 2.00–2.09 Å
V ×2 at 0.5662 0.3566 0.1286; neighbours 6 O at 1.96–2.06 Å, 1 C at 2.41 Å
V ×2 at 0.0309 0.0455 0.3702; neighbours 6 O at 1.94–2.08 Å
V ×2 at 0.7535 0.5360 0.3968; neighbours 5 O at 1.82–1.99 Å
C ×2 at 0.4406 0.7129 0.0444; neighbours 3 O at 1.26–1.29 Å
C ×2 at 0.1802 0.4226 0.0810; neighbours 3 O at 1.24–1.31 Å
C ×2 at 0.8346 0.3852 0.0684; neighbours 3 O at 1.25–1.31 Å
C ×2 at 0.1261 0.9880 0.2093; neighbours 3 O at 1.27–1.30 Å
C ×2 at 0.5188 0.0716 0.2025; neighbours 3 O at 1.24–1.31 Å, 1 V at 2.41 Å
C ×2 at 0.5248 0.5504 0.2901; neighbours 3 O at 1.25–1.33 Å
C ×2 at 0.9519 0.6555 0.2947; neighbours 3 O at 1.22–1.37 Å
C ×2 at 0.7544 0.1357 0.3605; neighbours 3 O at 1.24–1.31 Å
C ×2 at 0.3092 0.0060 0.4379; neighbours 3 O at 1.24–1.35 Å
C ×2 at 0.0192 0.3987 0.4645; neighbours 3 O at 1.26–1.29 Å
O ×2 at 0.8813 0.4116 0.9961; neighbours 1 C at 1.31 Å, 1 Li at 2.01 Å, 1 V at 2.02 Å
O ×2 at 0.1418 0.5475 0.0270; neighbours 1 C at 1.31 Å, 1 V at 2.00 Å, 1 Li at 2.04 Å
O ×2 at 0.4997 0.2297 0.0234; neighbours 1 C at 1.29 Å, 1 V at 2.05 Å, 1 Li at 2.06 Å
O ×2 at 0.3515 0.8318 0.0616; neighbours 1 C at 1.29 Å, 1 V at 2.00 Å, 1 Li at 2.00 Å
O ×2 at 0.1856 0.2501 0.0682; neighbours 1 C at 1.24 Å, 2 Li at 1.97–2.17 Å
O ×2 at 0.4678 0.5824 0.0940; neighbours 1 C at 1.26 Å, 1 V at 1.97 Å
O ×2 at 0.7282 0.4701 0.0839; neighbours 1 C at 1.29 Å, 1 Li at 2.02 Å, 1 V at 2.03 Å
O ×2 at 0.0491 0.9364 0.1503; neighbours 1 C at 1.30 Å, 1 V at 2.00 Å, 1 Li at 2.01 Å
O ×2 at 0.2145 0.5029 0.1498; neighbours 1 C at 1.31 Å, 1 Li at 1.89 Å, 1 V at 2.02 Å
O ×2 at 0.8939 0.2824 0.1184; neighbours 1 C at 1.25 Å, 2 Li at 1.85–2.01 Å
O ×2 at 0.6305 0.1167 0.1729; neighbours 1 C at 1.31 Å, 1 V at 1.96 Å
O ×2 at 0.4303 0.1965 0.1865; neighbours 1 C at 1.30 Å, 1 Li at 1.95 Å, 1 V at 2.06 Å
O ×2 at 0.2307 0.8955 0.2127; neighbours 1 C at 1.27 Å, 1 Li at 1.94 Å, 1 V at 2.09 Å
O ×2 at 0.0989 0.1247 0.2569; neighbours 1 C at 1.28 Å, 1 Li at 2.05 Å, 1 V at 2.08 Å
O ×2 at 0.5049 0.9232 0.2422; neighbours 1 C at 1.24 Å, 2 Li at 1.94–1.96 Å
O ×2 at 0.5958 0.4917 0.2331; neighbours 1 C at 1.28 Å, 1 V at 1.98 Å
O ×2 at 0.9948 0.5212 0.2573; neighbours 1 C at 1.22 Å, 1 Li at 1.87 Å
O ×2 at 0.4053 0.5475 0.2903; neighbours 1 C at 1.25 Å, 2 Li at 1.93–2.07 Å
O ×2 at 0.0153 0.7981 0.3186; neighbours 1 C at 1.26 Å, 1 V at 1.95 Å
O ×2 at 0.8654 0.1510 0.3277; neighbours 1 C at 1.29 Å, 1 V at 1.99 Å, 1 Li at 2.03 Å
O ×2 at 0.8237 0.6591 0.3108; neighbours 1 C at 1.37 Å, 1 V at 1.82 Å, 1 Li at 2.04 Å
O ×2 at 0.2052 0.9579 0.4034; neighbours 1 C at 1.26 Å, 1 V at 1.99 Å
O ×2 at 0.5877 0.6318 0.3519; neighbours 1 C at 1.33 Å, 2 Li at 1.98–2.15 Å, 1 V at 1.99 Å
O ×2 at 0.4140 0.9514 0.4126; neighbours 1 C at 1.24 Å, 2 Li at 1.83–2.15 Å
O ×2 at 0.6995 0.9827 0.3708; neighbours 1 C at 1.24 Å, 2 Li at 1.91–2.00 Å
O ×2 at 0.6945 0.2927 0.3798; neighbours 1 C at 1.31 Å, 1 V at 1.84 Å
O ×2 at 0.9360 0.9454 0.4666; neighbours 1 C at 1.26 Å, 1 V at 2.01 Å
O ×2 at 0.0785 0.2879 0.4175; neighbours 1 C at 1.27 Å, 1 V at 1.94 Å
O ×2 at 0.3086 0.1176 0.5047; neighbours 1 C at 1.35 Å, 1 V at 1.85 Å, 1 Li at 2.30 Å
O ×2 at 0.9112 0.4701 0.4393; neighbours 1 C at 1.29 Å, 1 V at 1.83 Å
Volume 604.6 Å³ per formula unit, formation energy -9247 kJ/mol


## Polymorphs of Sr2MgCu2Bi2O8 (±2 kcal/mol)

A) C2/m, 208.4 Å³ per formula unit, relative energy 0.0 kcal/mol
   Sr: 9 O at 2.56–2.78 Å
   Mg: 6 O at 2.10–2.31 Å
   Cu: 4 O at 1.84–1.90 Å
   Bi: 3 O at 2.03–2.24 Å
   O: 0 to 2 Bi at 2.03–2.24 Å, 1 to 4 Sr at 2.56–2.78 Å, 0 to 2 Cu at 1.84–1.90 Å, 0 to 2 Mg at 2.10–2.31 Å
B) P1, 230.1 Å³ per formula unit, relative energy 116.4 kcal/mol
   Sr: 8 O at 2.37–3.04 Å
   Mg: 3 O at 1.92–1.99 Å
   Cu: 5 O at 1.83–2.44 Å
   Bi: 2 to 4 O at 2.03–2.78 Å
   O: 0 to 2 Mg at 1.92–1.99 Å, 0 to 2 Bi at 2.03–2.78 Å, 0 to 3 Cu at 1.83–2.44 Å, 0 to 4 Sr at 2.37–3.04 Å


## Polymorphs of SrMg6Bi (±7 meV/atom)

1) P1, 212.4 Å³ per formula unit, relative energy 0 meV/atom
   Sr: 11 Mg at 3.33–3.67 Å, 2 Bi at 3.39 Å
   Mg: 7 Mg at 2.95–3.51 Å, 2 Bi at 3.05 Å, 1 Sr at 3.67 Å
   Mg: 6 Mg at 2.95–3.50 Å, 2 Sr at 3.37–3.46 Å, 2 Bi at 3.40–3.44 Å
   Mg: 9 Mg at 2.98–3.51 Å, 2 Sr at 3.33–3.60 Å
   Mg: 10 Mg at 3.18–3.51 Å, 1 Bi at 3.21 Å, 2 Sr at 3.57 Å
   Mg: 7 Mg at 2.98–3.50 Å, 1 Bi at 3.09 Å, 2 Sr at 3.47 Å
   Mg: 7 Mg at 3.13–3.51 Å, 1 Bi at 3.25 Å, 2 Sr at 3.61 Å
   Bi: 7 Mg at 3.05–3.44 Å, 2 Sr at 3.39 Å
2) Amm2, 214.2 Å³ per formula unit, relative energy 13 meV/atom
   Sr: 2 Bi at 3.21 Å, 10 Mg at 3.41–3.74 Å
   Mg: 8 Mg at 3.08–3.33 Å, 1 Bi at 3.22 Å, 2 Sr at 3.49–3.74 Å
   Mg: 6 Mg at 3.06–3.51 Å, 2 Bi at 3.23 Å, 2 Sr at 3.44 Å
   Mg: 8 Mg at 3.13–3.20 Å, 2 Sr at 3.41 Å
   Mg: 8 Mg at 3.19–3.51 Å, 2 Bi at 3.51 Å
   Bi: 2 Sr at 3.21 Å, 8 Mg at 3.22–3.51 Å


## Polymorphs of SrMg14BiO16 (±5 kcal/mol)

a) Pm, 363.5 Å³ per formula unit, energy above the lowest 0.0 kcal/mol; a = 4.119 Å, b = 8.224 Å, c = 10.731 Å, β = 90.2 °
   Sr: 5 O at 2.36–2.67 Å
   Mg: 5 to 6 O at 1.98–2.33 Å
   Bi: 4 O at 2.23–2.61 Å
   O: 3 to 6 Mg at 1.98–2.33 Å, 0 to 2 Sr at 2.36–2.67 Å, 0 to 2 Bi at 2.23–2.61 Å
b) Pm, 376.5 Å³ per formula unit, energy above the lowest 36.1 kcal/mol; a = 9.377 Å, b = 4.127 Å, c = 9.749 Å, β = 93.7 °
   Sr: 6 O at 2.27–3.24 Å
   Mg: 5 to 6 O at 1.93–2.34 Å
   Bi: 5 O at 2.27–2.76 Å
   O: 2 to 6 Mg at 1.93–2.34 Å, 0 to 2 Sr at 2.27–3.24 Å, 0 to 2 Bi at 2.27–2.76 Å


## Polymorphs of Sr5Bi3O12 (±3 kcal/mol)

A) P4/mmm, 312.3 Å³ per formula unit, relative energy 58.2 kcal/mol; a = 6.041 Å, c = 8.556 Å
   Sr: 6 to 12 O at 2.26–3.09 Å
   Bi: 6 O at 2.00–2.14 Å
   O: 1 to 2 Bi at 2.00–2.14 Å, 4 to 5 Sr at 2.26–3.09 Å

B) P-1, 302.7 Å³ per formula unit, relative energy 0.0 kcal/mol; a = 5.912 Å, b = 6.080 Å, c = 8.421 Å, α = 89.7 °, β = 89.8 °, γ = 90.0 °
   Sr: 6 to 8 O at 2.37–3.14 Å
   Bi: 6 O at 2.02–2.23 Å
   O: 1 to 2 Bi at 2.02–2.23 Å, 2 to 4 Sr at 2.37–3.14 Å


## Polymorphs of Sr4Bi2O (±5 kJ/mol)

1) I4/mmm, 215.0 Å³ per formula unit, energy above the lowest 0.0 kJ/mol; a = 4.976 Å, c = 17.362 Å
   Sr (0.500, 0.500, 0.668): 1 O at 2.91 Å, 5 Bi at 3.36–3.55 Å
   Sr (0.000, 0.500, 0.000): 2 O at 2.49 Å, 4 Bi at 3.46 Å
   Bi (0.500, 0.500, 0.861): 9 Sr at 3.36–3.55 Å
   O (0.500, 0.500, 0.500): 6 Sr at 2.49–2.91 Å

2) I4mm, 215.5 Å³ per formula unit, energy above the lowest 0.0 kJ/mol; a = 4.974 Å, c = 17.420 Å
   Sr (0.500, 0.500, 0.334): 1 O at 2.75 Å, 5 Bi at 3.42–3.55 Å
   Sr (0.000, 0.000, 0.170): 1 O at 3.11 Å, 5 Bi at 3.32–3.56 Å
   Sr (0.000, 0.500, 0.498): 2 O at 2.49 Å, 4 Bi at 3.46–3.48 Å
   Bi (0.500, 0.500, 0.138): 9 Sr at 3.42–3.56 Å
   Bi (0.000, 0.000, 0.360): 9 Sr at 3.32–3.55 Å
   O (0.500, 0.500, 0.492): 6 Sr at 2.49–3.11 Å